Crystal structure (computed, ±0.03 eV/atom)

### Rb3FeO3
Space group P2_1/c (No. 14), 28 atoms in the conventional cell
Cell: a = 5.253 Å, b = 11.229 Å, c = 11.428 Å, β = 104.79 °
Rb ×4 at 0.9034 0.3968 0.8619; neighbours 5 O at 2.76–3.52 Å
Rb ×4 at 0.7381 0.9962 0.8722; neighbours 4 O at 2.82–2.87 Å
Rb ×4 at 0.5271 0.2335 0.5498; neighbours 5 O at 2.84–3.21 Å
Fe ×4 at 0.7895 0.6772 0.7406; neighbours 3 O at 1.74 Å
O ×4 at 0.9485 0.6466 0.8920; neighbours 1 Fe at 1.75 Å, 4 Rb at 2.76–2.91 Å
O ×4 at 0.7568 0.5901 0.6107; neighbours 1 Fe at 1.75 Å, 5 Rb at 2.82–3.52 Å
O ×4 at 0.6145 0.8093 0.7031; neighbours 1 Fe at 1.74 Å, 5 Rb at 2.81–3.21 Å
Volume 163.0 Å³ per formula unit, formation energy -1.496 eV/atom